Relaxed crystal structures (computed, from a machine-learned potential, ±5 kJ/mol per atom)

### BaSrDy4O8
Space group Pmc2_1 (No. 26), 28 atoms in the conventional cell
Cell: a = 3.431 Å, b = 12.013 Å, c = 10.202 Å
Ba ×2 at 0.5000 0.6000 0.7479; neighbours 8 O at 2.70–2.88 Å
Sr ×2 at 0.0000 0.8984 0.2536; neighbours 8 O at 2.61–2.95 Å
Dy ×2 at 0.5000 0.1373 0.0767; neighbours 6 O at 2.21–2.34 Å
Dy ×2 at 0.0000 0.3568 0.9220; neighbours 6 O at 2.25–2.36 Å
Dy ×2 at 0.5000 0.6433 0.0776; neighbours 6 O at 2.26–2.33 Å
Dy ×2 at 0.0000 0.8656 0.9249; neighbours 6 O at 2.22–2.35 Å
O ×2 at 0.5000 0.0751 0.2886; neighbours 3 Dy at 2.29–2.32 Å, 2 Sr at 2.75 Å
O ×2 at 0.0000 0.4124 0.7105; neighbours 3 Dy at 2.26–2.29 Å, 2 Ba at 2.86 Å
O ×2 at 0.5000 0.7718 0.3759; neighbours 3 Dy at 2.32–2.36 Å, 2 Sr at 2.61 Å
O ×2 at 0.0000 0.7351 0.6190; neighbours 3 Dy at 2.29–2.34 Å, 2 Ba at 2.70 Å
O ×2 at 0.5000 0.4668 0.9828; neighbours 3 Dy at 2.25–2.33 Å, 2 Ba at 2.82–2.88 Å
O ×2 at 0.0000 0.0345 0.0125; neighbours 3 Dy at 2.21 Å, 2 Sr at 2.76–2.95 Å
O ×2 at 0.5000 0.8313 0.0767; neighbours 3 Dy at 2.26–2.35 Å, 2 Sr at 2.62 Å
O ×2 at 0.0000 0.6791 0.9313; neighbours 3 Dy at 2.24–2.31 Å, 2 Ba at 2.71 Å
Volume 210.2 Å³ per formula unit, formation energy -4925 kJ/mol

### Tl9SbSe6
Space group P1 (No. 1), 64 atoms in the conventional cell
Cell: a = 12.012 Å, b = 12.039 Å, c = 12.498 Å, α = 89.85 °, β = 89.95 °, γ = 89.98 °
Tl: neighbours 3 to 6 Se at 2.94–3.81 Å
Sb: neighbours 3 Se at 2.61–2.69 Å
Se: neighbours 0 to 1 Sb at 2.61–2.69 Å, 5 to 9 Tl at 2.94–3.81 Å
Volume 451.8 Å³ per formula unit, formation energy -504 kJ/mol

### TiSnO4
Space group I-4m2 (No. 119), 12 atoms in the conventional cell
Cell: a = 3.836 Å, c = 10.115 Å
Ti ×2 at 0.5000 0.0000 0.7500; neighbours 6 O at 1.96–1.98 Å
Sn ×2 at 0.0000 0.0000 0.0000; neighbours 6 O at 1.99–2.10 Å
O ×4 at 0.5000 0.0000 0.5540; neighbours 1 Ti at 1.98 Å, 2 Sn at 1.99 Å
O ×4 at 0.5000 0.5000 0.7079; neighbours 2 Ti at 1.96 Å, 1 Sn at 2.10 Å
Volume 74.4 Å³ per formula unit, formation energy -1475 kJ/mol
Same arrangement of atoms: MnNbO4

### SrFe5N4
Space group P2_1/m (No. 11), 20 atoms in the conventional cell
Cell: a = 4.392 Å, b = 5.949 Å, c = 9.671 Å, β = 97.16 °
Sr ×2 at 0.8019 0.7500 0.7449; neighbours 6 N at 2.56–2.85 Å
Fe ×4 at 0.2309 0.4830 0.9395; neighbours 3 N at 1.85–1.95 Å, 3 Fe at 2.47–2.51 Å
Fe ×4 at 0.2459 0.4832 0.5734; neighbours 3 N at 1.83–1.94 Å, 1 Fe at 2.44 Å
Fe ×2 at 0.6010 0.2500 0.8312; neighbours 3 N at 1.86–1.98 Å, 2 Fe at 2.47 Å
N ×4 at 0.3486 0.0133 0.7624; neighbours 3 Fe at 1.83–1.86 Å, 2 Sr at 2.56–2.85 Å
N ×2 at 0.9448 0.2500 0.9842; neighbours 5 Fe at 1.95–1.98 Å, 1 Sr at 2.72 Å
N ×2 at 0.9848 0.2500 0.4908; neighbours 4 Fe at 1.91–1.94 Å, 1 Sr at 2.57 Å
Volume 125.3 Å³ per formula unit, formation energy 43 kJ/mol

### Nd2FeSb4
Space group P-4m2 (No. 115), 7 atoms in the conventional cell
Cell: a = 4.367 Å, c = 9.564 Å
Nd ×2 at 0.5000 0.0000 0.7405; neighbours 2 Fe at 3.17 Å, 9 Sb at 3.25–3.58 Å, 4 Nd at 4.37 Å
Fe ×1 at 0.0000 0.0000 0.5000; neighbours 4 Sb at 2.53 Å, 4 Nd at 3.17 Å
Sb ×2 at 0.5000 0.0000 0.3660; neighbours 2 Fe at 2.53 Å, 5 Nd at 3.25–3.58 Å
Sb ×1 at 0.0000 0.0000 0.0000; neighbours 4 Sb at 3.09 Å, 4 Nd at 3.31 Å
Sb ×1 at 0.5000 0.5000 0.0000; neighbours 4 Sb at 3.09 Å, 4 Nd at 3.31 Å
Volume 182.4 Å³ per formula unit, formation energy -533 kJ/mol
Same arrangement of atoms: Pr2ZnBi4, La2ZnBi4, Dy2NiSb4, Ho2NiSb4

### La2AgTl
Space group Amm2 (No. 38), 8 atoms in the conventional cell
Cell: a = 3.788 Å, b = 7.893 Å, c = 7.689 Å
La ×4 at 0.5000 0.7683 0.3760; neighbours 4 Ag at 3.30–3.41 Å, 4 Tl at 3.32–3.39 Å, 6 La at 3.66–4.24 Å
Tl ×2 at 0.0000 0.0000 0.6534; neighbours 8 La at 3.32–3.39 Å, 1 Ag at 3.40 Å
Ag ×2 at 0.0000 0.0000 0.0951; neighbours 8 La at 3.30–3.41 Å, 1 Tl at 3.40 Å
Volume 114.9 Å³ per formula unit, formation energy -149 kJ/mol